Crystal structure (computed, ±0.05 eV/atom)

### Nb2Mo2C3
Space group R-3m (No. 166), 21 atoms in the conventional cell
Cell: a = 3.105 Å, c = 29.797 Å
Nb ×6 at 0.3333 0.6667 0.0433; neighbours 3 C at 2.13 Å, 3 Mo at 2.97 Å, 9 Nb at 3.11–3.14 Å
Mo ×6 at 0.6667 0.3333 0.2105; neighbours 6 C at 2.17–2.22 Å, 3 Nb at 2.97 Å, 9 Mo at 3.11–3.17 Å
C ×6 at 0.0000 0.0000 0.2516; neighbours 3 Nb at 2.13 Å, 3 Mo at 2.17 Å
C ×3 at 0.3333 0.6667 0.1667; neighbours 6 Mo at 2.22 Å
Volume 82.9 Å³ per formula unit, formation energy -0.205 eV/atom


Crystal structures (±5 kJ/mol per atom)

### Zr2NbMoC4
Space group R3m (No. 160), 24 atoms in the conventional cell
Cell: a = 3.216 Å, c = 31.284 Å
Zr ×3 at 0.3333 0.6667 0.7930; neighbours 6 C at 2.30 Å, 9 Zr at 3.22–3.31 Å, 3 Nb at 3.25 Å
Zr ×3 at 0.6667 0.3333 0.7056; neighbours 6 C at 2.30 Å, 3 Mo at 3.18 Å, 9 Zr at 3.22–3.31 Å
Nb ×3 at 0.0000 0.0000 0.8785; neighbours 6 C at 2.23–2.26 Å, 3 Mo at 3.06 Å, 6 Nb at 3.22 Å, 3 Zr at 3.25 Å
Mo ×3 at 0.6667 0.3333 0.9562; neighbours 6 C at 2.21 Å, 3 Nb at 3.06 Å, 3 Zr at 3.18 Å, 6 Mo at 3.22 Å
C ×3 at 0.0000 0.0000 0.7494; neighbours 6 Zr at 2.30 Å
C ×3 at 0.6667 0.3333 0.8374; neighbours 3 Nb at 2.26 Å, 3 Zr at 2.32 Å
C ×3 at 0.0000 0.0000 0.9953; neighbours 3 Mo at 2.22 Å, 3 Zr at 2.30 Å
C ×3 at 0.3333 0.6667 0.9178; neighbours 3 Mo at 2.21 Å, 3 Nb at 2.23 Å
Volume 93.4 Å³ per formula unit, formation energy -513 kJ/mol

### Mo3Ni3C
Space group Fd-3m (No. 227), 112 atoms in the conventional cell, origin choice 2
Cell: a = 10.999 Å
Ni ×32 at 0.4583 0.2917 0.4583; neighbours 6 Ni at 2.38–2.59 Å, 6 Mo at 2.62–2.70 Å
Ni ×16 at 0.2500 0.5000 0.2500; neighbours 6 Ni at 2.38 Å, 6 Mo at 2.73 Å
Mo ×48 at 0.6250 0.9239 0.6250; neighbours 2 C at 2.12 Å, 6 Ni at 2.62–2.73 Å, 8 Mo at 2.85–3.13 Å
C ×16 at 0.2500 0.5000 0.7500; neighbours 6 Mo at 2.12 Å
Volume 83.2 Å³ per formula unit, formation energy -60 kJ/mol

### Mo4Ni2C
Space group Fd-3m (No. 227), 112 atoms in the conventional cell, origin choice 2
Cell: a = 11.227 Å
Ni ×32 at 0.4582 0.9582 0.7918; neighbours 9 Mo at 2.43–2.86 Å, 3 Ni at 2.64 Å
Mo ×16 at 0.5000 0.0000 0.0000; neighbours 6 Ni at 2.43 Å, 6 Mo at 2.87 Å
Mo ×48 at 0.6846 0.3750 0.3750; neighbours 2 C at 2.12 Å, 4 Ni at 2.66–2.86 Å, 10 Mo at 2.87–3.02 Å
C ×16 at 0.5000 0.0000 0.5000; neighbours 6 Mo at 2.12 Å
Volume 88.4 Å³ per formula unit, formation energy -83 kJ/mol